Crystal structure (calculated, machine-learned potential, ±3 kJ/mol per atom)

### Sr3CaCu2O6
Space group Cm (No. 8), 24 atoms in the conventional cell
Cell: a = 12.984 Å, b = 3.870 Å, c = 6.849 Å, β = 105.27 °
Sr ×2 at 0.8521 0.0000 0.6762; neighbours 7 O at 2.47–2.64 Å
Sr ×2 at 0.6479 0.5000 0.8261; neighbours 7 O at 2.47–2.60 Å
Sr ×2 at 0.6496 0.5000 0.3230; neighbours 7 O at 2.45–2.60 Å
Ca ×2 at 0.8524 0.0000 0.1761; neighbours 7 O at 2.43–2.54 Å
Cu ×2 at 0.5003 0.0000 0.0076; neighbours 4 O at 1.94–1.98 Å
Cu ×2 at 0.9993 0.5000 0.4922; neighbours 4 O at 1.93–1.95 Å
O ×2 at 0.6550 0.0000 0.5780; neighbours 1 Cu at 1.95 Å, 5 Sr at 2.47–2.60 Å
O ×2 at 0.6586 0.0000 0.0792; neighbours 1 Cu at 1.98 Å, 1 Ca at 2.43 Å, 4 Sr at 2.58 Å
O ×2 at 0.8451 0.5000 0.4117; neighbours 1 Cu at 1.93 Å, 3 Sr at 2.45–2.64 Å, 2 Ca at 2.54 Å
O ×2 at 0.8449 0.5000 0.9330; neighbours 1 Cu at 1.95 Å, 3 Sr at 2.47–2.63 Å, 2 Ca at 2.54 Å
O ×2 at 0.9969 0.0000 0.4905; neighbours 2 Cu at 1.94 Å, 1 Ca at 2.46 Å, 3 Sr at 2.53–2.60 Å
O ×2 at 0.9975 0.0000 0.0064; neighbours 2 Cu at 1.94 Å, 1 Ca at 2.46 Å, 3 Sr at 2.52–2.57 Å
Volume 166.0 Å³ per formula unit, formation energy -2769 kJ/mol